## Polymorphs of CaTa2O6 (calculated, from a machine-learned potential, ±7 meV/atom)

1) Fm-3m, 120.5 Å³ per formula unit, energy above the lowest 127 meV/atom
   Ca: 12 O at 2.77 Å
   Ta: 6 O at 1.96 Å
   O: 2 Ta at 1.96 Å, 2 Ca at 2.77 Å
2) Pnma, 110.5 Å³ per formula unit, energy above the lowest 0 meV/atom
   Ca: 8 O at 2.40–2.52 Å
   Ta: 6 O at 1.90–2.13 Å
   O: 2 Ta at 1.96 Å, 1 Ca at 2.40 Å
   O: 2 Ta at 1.97 Å, 1 Ca at 2.46 Å
   O: 2 Ta at 1.90–2.02 Å, 1 Ca at 2.52 Å
   O: 2 Ta at 1.94–2.13 Å, 2 Ca at 2.40–2.51 Å
3) Pm-3, 116.7 Å³ per formula unit, energy above the lowest 95 meV/atom
   Ca: 12 O at 2.35–3.14 Å
   Ca: 12 O at 2.74 Å
   Ta: 6 O at 1.97 Å
   O: 2 Ta at 1.97 Å, 2 Ca at 2.35–3.14 Å
   O: 2 Ta at 1.97 Å, 2 Ca at 2.74–2.77 Å

---

## Polymorphs of CaTb2O4 (±5 kJ/mol)

a) Fd-3m, 112.3 Å³ per formula unit, energy above the lowest 7.3 kJ/mol
   Ca: 4 O at 2.30 Å
   Tb: 6 O at 2.30 Å
   O: 3 Tb at 2.30 Å, 1 Ca at 2.30 Å

b) Cmcm, 99.8 Å³ per formula unit, energy above the lowest 11.5 kJ/mol
   Ca: 8 O at 2.30–2.99 Å
   Tb: 6 O at 2.21–2.35 Å
   O: 4 Tb at 2.35 Å, 2 Ca at 2.99 Å
   O: 3 Tb at 2.28–2.33 Å, 2 Ca at 2.58 Å
   O: 2 Tb at 2.21 Å, 2 Ca at 2.30 Å

c) Pnma, 96.4 Å³ per formula unit, energy above the lowest 0.0 kJ/mol
   Ca: 8 O at 2.44–3.02 Å
   Tb: 6 O at 2.18–2.39 Å
   Tb: 7 O at 2.25–2.87 Å
   O: 3 Tb at 2.18–2.25 Å, 2 Ca at 2.44–3.02 Å
   O: 3 Tb at 2.29–2.34 Å, 2 Ca at 2.53 Å
   O: 4 Tb at 2.39–2.87 Å, 2 Ca at 2.55 Å
   O: 3 Tb at 2.21–2.33 Å, 2 Ca at 2.55 Å

---

## Polymorphs of CaTb3 (±7 meV/atom)

a) I4/mmm, 132.7 Å³ per formula unit, energy above the lowest 0 meV/atom
   Ca: 12 Tb at 3.60 Å
   Tb: 4 Ca at 3.60 Å, 8 Tb at 3.60 Å
   Tb: 8 Tb at 3.60 Å, 4 Ca at 3.61 Å

b) Pm-3m, 133.0 Å³ per formula unit, energy above the lowest 4 meV/atom
   Ca: 12 Tb at 3.61 Å
   Tb: 8 Tb at 3.61 Å, 4 Ca at 3.61 Å

---

## Polymorphs of CaTb4Al2Fe2O12 (±14 kJ/mol)

A) P1, 261.5 Å³ per formula unit, energy above the lowest 0.0 kJ/mol; a = 6.119 Å, b = 6.180 Å, c = 6.935 Å, α = 90.8 °, β = 94.0 °, γ = 91.5 °
   Ca: 8 O at 2.28–3.05 Å
   Tb: 6 to 8 O at 2.13–3.17 Å
   Al: 4 O at 1.75–1.82 Å
   Fe: 5 to 6 O at 2.02–2.28 Å
   O: 0 to 1 Al at 1.75–1.82 Å, 0 to 1 Fe at 2.02–2.28 Å, 0 to 1 Ca at 2.28–3.05 Å, 2 to 3 Tb at 2.13–3.17 Å
B) P1, 246.0 Å³ per formula unit, energy above the lowest 11.6 kJ/mol; a = 5.724 Å, b = 5.986 Å, c = 7.234 Å, α = 89.5 °, β = 88.8 °, γ = 83.1 °
   Ca: 6 O at 2.14–2.49 Å
   Tb: 6 to 8 O at 2.14–2.76 Å
   Al: 6 O at 1.84–2.09 Å
   Fe: 4 to 5 O at 1.95–2.33 Å
   O: 1 Al at 1.84–2.09 Å, 0 to 1 Fe at 1.95–2.33 Å, 2 to 3 Tb at 2.14–2.76 Å, 0 to 1 Ca at 2.14–2.49 Å